Relaxed crystal structures (calculated, machine-learned potential, ±0.05 eV/atom)

Er6Ni20P13
Space group P-6 (No. 174), 39 atoms in the conventional cell
Cell: a = 12.599 Å, c = 3.699 Å
Er ×3 at 0.8627 0.4782 0.5000
Er ×3 at 0.1450 0.9481 0.0000
Ni ×3 at 0.1370 0.5751 0.5000
Ni ×1 at 0.6667 0.3333 0.0000
Ni ×3 at 0.2606 0.7462 0.0000
Ni ×1 at 0.0000 0.0000 0.5000
Ni ×3 at 0.8960 0.2502 0.5000
Ni ×3 at 0.0149 0.4191 0.0000
Ni ×3 at 0.3126 0.2316 0.0000
Ni ×3 at 0.0906 0.7444 0.5000
P ×3 at 0.8087 0.2807 0.0000
P ×3 at 0.0523 0.6182 0.0000
P ×3 at 0.1946 0.1426 0.5000
P ×3 at 0.2834 0.9000 0.5000
P ×1 at 0.3333 0.6667 0.5000
Volume 508.5 Å³ per formula unit, formation energy -0.978 eV/atom

Er2Ni12P7
Space group P-6 (No. 174), 21 atoms in the conventional cell
Cell: a = 9.019 Å, c = 3.632 Å
Er ×1 at 0.3333 0.6667 0.5000
Er ×1 at 0.6667 0.3333 0.0000
Ni ×3 at 0.4338 0.0600 0.5000
Ni ×3 at 0.1534 0.2747 0.5000
Ni ×3 at 0.3826 0.4320 0.0000
Ni ×3 at 0.2153 0.0938 0.0000
P ×3 at 0.4089 0.2934 0.5000
P ×3 at 0.1138 0.4071 0.0000
P ×1 at 0.0000 0.0000 0.5000
Volume 255.8 Å³ per formula unit, formation energy -0.826 eV/atom

Er5Ni2Sb
Space group I4/mcm (No. 140), 32 atoms in the conventional cell
Cell: a = 7.578 Å, c = 12.883 Å
Er ×4 at 0.0000 0.0000 0.5000
Er ×16 at 0.6566 0.1566 0.1375
Ni ×8 at 0.1315 0.6315 0.0000
Sb ×4 at 0.5000 0.5000 0.2500
Volume 184.9 Å³ per formula unit, formation energy -0.607 eV/atom

ErNiSb
Space group F-43m (No. 216), 12 atoms in the conventional cell
Cell: a = 6.249 Å
Er ×4 at 0.0000 0.0000 0.0000
Ni ×4 at 0.2500 0.7500 0.2500
Sb ×4 at 0.0000 0.0000 0.5000
Volume 61.0 Å³ per formula unit, formation energy -1.039 eV/atom